# Crystal structures (calculated, ±5 kJ/mol per atom)

### Li4Mn2WTeO12
Space group P1 (No. 1), 20 atoms in the conventional cell
Cell: a = 4.964 Å, b = 5.222 Å, c = 7.205 Å, α = 93.97 °, β = 90.03 °, γ = 90.02 °
Li ×1; neighbours 6 O at 1.96–2.26 Å
Li ×1; neighbours 6 O at 1.95–2.30 Å
Li ×1; neighbours 6 O at 1.93–2.22 Å
Li ×1; neighbours 6 O at 1.93–2.24 Å
Mn ×1; neighbours 6 O at 1.81–1.95 Å
Mn ×1; neighbours 6 O at 1.82–1.96 Å
Te ×1; neighbours 6 O at 1.89–1.94 Å
W ×1; neighbours 6 O at 1.83–1.99 Å
O ×1; neighbours 1 Te at 1.90 Å, 2 Li at 1.93–2.17 Å, 1 Mn at 1.94 Å
O ×1; neighbours 1 Mn at 1.81 Å, 2 Li at 1.95–2.17 Å, 1 W at 1.98 Å
O ×1; neighbours 1 W at 1.84 Å, 1 Mn at 1.96 Å, 2 Li at 1.98–2.22 Å
O ×1; neighbours 1 Mn at 1.88 Å, 1 Te at 1.94 Å, 2 Li at 1.96–2.20 Å
O ×1; neighbours 1 W at 1.83 Å, 1 Mn at 1.95 Å, 2 Li at 1.98–2.30 Å
O ×1; neighbours 1 Te at 1.90 Å, 1 Mn at 1.93 Å, 2 Li at 1.94–2.24 Å
O ×1; neighbours 1 Mn at 1.90 Å, 1 Te at 1.94 Å, 2 Li at 1.96–2.24 Å
O ×1; neighbours 1 Mn at 1.82 Å, 2 Li at 1.96–2.17 Å, 1 W at 1.99 Å
O ×1; neighbours 1 Te at 1.89 Å, 2 Li at 1.93–2.26 Å, 1 Mn at 1.93 Å
O ×1; neighbours 1 Mn at 1.82 Å, 2 Li at 1.96–2.22 Å, 1 W at 1.98 Å
O ×1; neighbours 1 W at 1.84 Å, 1 Mn at 1.95 Å, 2 Li at 1.98–2.23 Å
O ×1; neighbours 1 Mn at 1.88 Å, 1 Te at 1.94 Å, 2 Li at 1.95–2.24 Å
Volume 186.3 Å³ per formula unit, formation energy -3775 kJ/mol

### Zr9Mo4O3
Space group P6_3/mmc (No. 194), 32 atoms in the conventional cell
Cell: a = 8.605 Å, c = 8.465 Å
Zr ×6; neighbours 2 O at 2.23 Å, 2 Mo at 2.91 Å
Zr ×12; neighbours 2 O at 2.31 Å, 4 Mo at 3.01–3.12 Å
Mo ×6; neighbours 4 Mo at 2.66–2.79 Å, 8 Zr at 2.91–3.10 Å
Mo ×2; neighbours 6 Mo at 2.66 Å, 6 Zr at 3.12 Å
O ×6; neighbours 6 Zr at 2.23–2.31 Å
Volume 271.4 Å³ per formula unit, formation energy -1826 kJ/mol
Same arrangement of atoms: Hf9Mo4O3, Zr9Re4O3, Zr9W4O3, Hf9Re4O3

### Sc2TcPt
Space group Fm-3m (No. 225), 16 atoms in the conventional cell
Cell: a = 6.450 Å
Sc ×8; neighbours 4 Pt at 2.79 Å, 4 Tc at 2.79 Å, 6 Sc at 3.22 Å
Tc ×4; neighbours 8 Sc at 2.79 Å, 6 Pt at 3.22 Å
Pt ×4; neighbours 8 Sc at 2.79 Å, 6 Tc at 3.22 Å
Volume 67.1 Å³ per formula unit, formation energy -282 kJ/mol
Same arrangement of atoms: TiAu2Zn, Dy2OsAg, LiPd2Au, OsAuBi2

### Na7Ca3NbP6O24
Space group P1 (No. 1), 123 atoms in the conventional cell
Cell: a = 9.023 Å, b = 9.130 Å, c = 21.812 Å, α = 89.93 °, β = 89.55 °, γ = 60.46 °
Na: neighbours 6 to 8 O at 2.22–3.04 Å
Ca: neighbours 6 to 8 O at 2.19–2.95 Å
Nb: neighbours 6 O at 1.89–2.09 Å
P: neighbours 4 O at 1.49–1.63 Å
O: neighbours 1 P at 1.49–1.63 Å, 0 to 4 Na at 2.22–3.04 Å, 0 to 2 Ca at 2.19–2.95 Å, 0 to 1 Nb at 1.89–2.09 Å
Volume 521.1 Å³ per formula unit, formation energy -11030 kJ/mol

### BaHPO4
Space group Pnma (No. 62), 84 atoms in the conventional cell
Cell: a = 14.050 Å, b = 17.000 Å, c = 4.582 Å
Ba ×4; neighbours 10 O at 2.71–3.50 Å
Ba ×8; neighbours 10 O at 2.69–3.03 Å
P ×4; neighbours 4 O at 1.51–1.60 Å
P ×8; neighbours 4 O at 1.52–1.60 Å
H ×8; neighbours 1 O at 1.02 Å
H ×4; neighbours 1 O at 0.99 Å
O ×8; neighbours 1 P at 1.52 Å, 3 Ba at 2.79–2.90 Å
O ×8; neighbours 1 P at 1.52 Å, 3 Ba at 2.69–2.87 Å
O ×8; neighbours 1 P at 1.52 Å, 3 Ba at 2.83–2.90 Å
O ×8; neighbours 1 P at 1.53 Å, 2 Ba at 2.81–2.90 Å
O ×8; neighbours 1 H at 1.02 Å, 1 P at 1.60 Å, 2 Ba at 2.95–3.03 Å
O ×4; neighbours 1 P at 1.51 Å, 3 Ba at 2.96–3.50 Å
O ×4; neighbours 1 H at 0.99 Å, 1 P at 1.60 Å, 1 Ba at 2.71 Å
Volume 91.2 Å³ per formula unit, formation energy -1840 kJ/mol

### K2MgNd2S4O16
Space group P1 (No. 1), 25 atoms in the conventional cell
Cell: a = 5.761 Å, b = 6.970 Å, c = 10.364 Å, α = 84.78 °, β = 75.55 °, γ = 88.97 °
K ×1; neighbours 8 O at 2.64–3.47 Å
K ×1; neighbours 9 O at 2.61–3.32 Å
Nd ×1; neighbours 8 O at 2.34–2.67 Å
Nd ×1; neighbours 6 O at 2.36–2.70 Å
Mg ×1; neighbours 3 O at 2.02–2.24 Å
S ×1; neighbours 4 O at 1.46–1.52 Å
S ×1; neighbours 4 O at 1.47–1.49 Å
S ×1; neighbours 4 O at 1.46–1.49 Å
S ×1; neighbours 4 O at 1.46–1.48 Å
O ×1; neighbours 1 S at 1.47 Å, 1 Mg at 2.02 Å, 2 K at 3.05–3.21 Å
O ×1; neighbours 1 S at 1.47 Å, 1 Nd at 2.34 Å, 1 K at 3.01 Å
O ×1; neighbours 1 S at 1.47 Å, 1 Nd at 2.39 Å, 1 K at 3.32 Å
O ×1; neighbours 1 S at 1.47 Å, 1 Nd at 2.36 Å
O ×1; neighbours 1 S at 1.47 Å, 1 Nd at 2.43 Å, 2 K at 2.94–3.47 Å
O ×1; neighbours 1 S at 1.46 Å, 1 Mg at 2.24 Å, 1 K at 2.65 Å
O ×1; neighbours 1 S at 1.49 Å, 1 Nd at 2.47 Å, 2 K at 2.65–2.82 Å
O ×1; neighbours 1 S at 1.52 Å, 1 Mg at 2.11 Å, 1 Nd at 2.44 Å, 1 K at 2.68 Å
O ×1; neighbours 1 S at 1.46 Å, 1 Nd at 2.45 Å
O ×1; neighbours 1 S at 1.47 Å, 1 Nd at 2.47 Å, 2 K at 3.01–3.19 Å
O ×1; neighbours 1 S at 1.46 Å, 1 K at 2.64 Å, 1 Nd at 2.67 Å
O ×1; neighbours 1 S at 1.46 Å, 1 Nd at 2.66 Å, 1 K at 3.00 Å
O ×1; neighbours 1 S at 1.47 Å, 1 K at 2.61 Å, 1 Nd at 2.70 Å
O ×1; neighbours 1 S at 1.49 Å, 1 Nd at 2.42 Å, 1 K at 2.79 Å
O ×1; neighbours 1 S at 1.48 Å, 1 Nd at 2.36 Å, 1 K at 2.85 Å
O ×1; neighbours 1 S at 1.47 Å, 1 Nd at 2.38 Å
Volume 401.3 Å³ per formula unit, formation energy -5238 kJ/mol

### Eu2Hf2Mo7O28
Space group C2/c (No. 15), 156 atoms in the conventional cell
Cell: a = 20.747 Å, b = 9.842 Å, c = 13.845 Å, β = 113.70 °
Eu ×8; neighbours 8 O at 2.30–2.44 Å
Hf ×8; neighbours 6 O at 2.04–2.09 Å
Mo ×8; neighbours 4 O at 1.72–1.80 Å
Mo ×8; neighbours 4 O at 1.73–1.80 Å
Mo ×8; neighbours 4 O at 1.73–1.82 Å
Mo ×4; neighbours 4 O at 1.73–1.80 Å
O ×8; neighbours 1 Mo at 1.80 Å, 1 Hf at 2.08 Å
O ×8; neighbours 1 Mo at 1.74 Å, 1 Eu at 2.40 Å
O ×8; neighbours 1 Mo at 1.72 Å, 1 Eu at 2.44 Å
O ×8; neighbours 1 Mo at 1.73 Å, 1 Eu at 2.37 Å
O ×8; neighbours 1 Mo at 1.74 Å, 1 Eu at 2.30 Å
O ×8; neighbours 1 Mo at 1.79 Å, 1 Hf at 2.09 Å
O ×8; neighbours 1 Mo at 1.73 Å, 1 Eu at 2.44 Å
O ×8; neighbours 1 Mo at 1.75 Å, 1 Eu at 2.37 Å
O ×8; neighbours 1 Mo at 1.73 Å, 1 Eu at 2.38 Å
O ×8; neighbours 1 Mo at 1.80 Å, 1 Hf at 2.06 Å
O ×8; neighbours 1 Mo at 1.73 Å, 1 Eu at 2.42 Å
O ×8; neighbours 1 Mo at 1.80 Å, 1 Hf at 2.06 Å
O ×8; neighbours 1 Mo at 1.82 Å, 1 Hf at 2.04 Å
O ×8; neighbours 1 Mo at 1.79 Å, 1 Hf at 2.09 Å
Volume 647.1 Å³ per formula unit, formation energy -9327 kJ/mol

### Li2CdPb
Space group F-43m (No. 216), 16 atoms in the conventional cell
Cell: a = 6.824 Å
Li ×4; neighbours 4 Li at 2.96 Å, 4 Pb at 2.96 Å
Li ×4; neighbours 4 Li at 2.96 Å, 4 Cd at 2.96 Å, 6 Pb at 3.41 Å
Cd ×4; neighbours 4 Pb at 2.96 Å, 4 Li at 2.96 Å
Pb ×4; neighbours 10 Li at 2.96–3.41 Å, 4 Cd at 2.96 Å
Volume 79.5 Å³ per formula unit, formation energy -109 kJ/mol
Same arrangement of atoms: Li2ZrAl, Li2YGa, Li2YIn, YAg2Ga

# Polymorphs of MgMoW3Te4Se2S2 (±2 kcal/mol)

a) Cm, 390.7 Å³ per formula unit, energy above the lowest 3.9 kcal/mol
   Mg: 1 S at 2.70 Å, 1 Se at 2.90 Å
   Te: 0 to 3 W at 2.69 Å, 0 to 3 Mo at 2.69 Å
   Mo: 6 Te at 2.69 Å, 6 Mo at 3.36 Å
   W: 0 to 6 Se at 2.54 Å, 0 to 6 S at 2.45 Å, 0 to 6 Te at 2.69 Å, 0 to 6 W at 3.36 Å
   Se: 3 W at 2.54 Å, 0 to 1 Mg at 2.90 Å
   S: 3 W at 2.45 Å, 0 to 1 Mg at 2.70 Å

b) R3m, 287.3 Å³ per formula unit, energy above the lowest 9.8 kcal/mol
   Mg: 2 Te at 3.12 Å, 6 Mg at 3.35 Å
   Te: 3 W at 2.69 Å, 0 to 1 Mg at 3.12 Å
   Mo: 6 S at 2.45 Å
   W: 0 to 6 Te at 2.69 Å, 0 to 6 W at 3.35 Å, 0 to 6 Se at 2.54 Å
   Se: 3 W at 2.54 Å
   S: 3 Mo at 2.45 Å

c) R3m, 286.2 Å³ per formula unit, energy above the lowest 0.0 kcal/mol
   Mg: 1 Se at 2.89 Å, 1 Te at 3.10 Å
   Te: 0 to 3 Mo at 2.69 Å, 0 to 3 W at 2.69 Å, 0 to 1 Mg at 3.10 Å
   Mo: 6 Te at 2.69 Å, 6 Mo at 3.35 Å
   W: 0 to 6 Se at 2.54 Å, 0 to 6 S at 2.45 Å, 0 to 6 Te at 2.69 Å, 0 to 6 W at 3.35 Å
   Se: 3 W at 2.54 Å, 0 to 1 Mg at 2.89 Å
   S: 3 W at 2.45 Å

d) P1, 386.6 Å³ per formula unit, energy above the lowest 9.8 kcal/mol
   Mg: 1 S at 2.70 Å, 1 Te at 3.13 Å
   Te: 3 W at 2.69 Å, 0 to 1 Mg at 3.13 Å
   Mo: 6 Se at 2.54 Å
   W: 0 to 6 S at 2.45 Å, 0 to 6 Te at 2.69 Å, 0 to 6 W at 3.36 Å
   Se: 3 Mo at 2.54 Å
   S: 3 W at 2.45 Å, 0 to 1 Mg at 2.70 Å

e) Cm, 387.5 Å³ per formula unit, energy above the lowest 11.0 kcal/mol
   Mg: 1 S at 2.63 Å, 1 Se at 2.89 Å
   Te: 3 W at 2.69 Å
   Mo: 6 S at 2.45 Å
   W: 0 to 6 Te at 2.69 Å, 0 to 6 W at 3.37 Å, 0 to 6 Se at 2.54 Å
   Se: 3 W at 2.54 Å, 0 to 1 Mg at 2.89 Å
   S: 3 Mo at 2.45 Å, 0 to 1 Mg at 2.63 Å

f) P1, 386.0 Å³ per formula unit, energy above the lowest 15.1 kcal/mol
   Mg: 1 Se at 2.89 Å, 1 Te at 3.09 Å
   Te: 3 W at 2.69 Å, 0 to 1 Mg at 3.09 Å
   Mo: 6 S at 2.45 Å
   W: 0 to 6 Se at 2.54 Å, 0 to 6 Te at 2.69 Å, 0 to 6 W at 3.36 Å
   Se: 3 W at 2.54 Å, 0 to 1 Mg at 2.89 Å
   S: 3 Mo at 2.45 Å

# Crystal structures (±0.05 eV/atom)

MoW3Te2Se6
Space group P3m1 (No. 156), 12 atoms in the conventional cell
Cell: a = 3.330 Å, c = 36.051 Å
Te ×1 at 0.0000 0.0000 0.3358
Te ×1 at 0.0000 0.0000 0.2318
Mo ×1 at 0.3333 0.6667 0.2838
W ×1 at 0.0000 0.0000 0.0946
W ×1 at 0.0000 0.0000 0.4728
W ×1 at 0.3333 0.6667 0.6516
Se ×1 at 0.0000 0.0000 0.6974
Se ×1 at 0.3333 0.6667 0.0488
Se ×1 at 0.3333 0.6667 0.4270
Se ×1 at 0.3333 0.6667 0.1406
Se ×1 at 0.3333 0.6667 0.5187
Se ×1 at 0.0000 0.0000 0.6057
Volume 346.3 Å³ per formula unit, formation energy -0.518 eV/atom

---

LiInW2O8
Space group C2/c (No. 15), 48 atoms in the conventional cell
Cell: a = 9.538 Å, b = 11.565 Å, c = 4.928 Å, β = 90.94 °
Li ×4 at 0.5000 0.3511 0.2500
In ×4 at 0.5000 0.8385 0.2500
W ×8 at 0.2416 0.0902 0.2497
O ×8 at 0.3557 0.0520 0.9375
O ×8 at 0.3717 0.1839 0.3955
O ×8 at 0.8574 0.0500 0.9429
O ×8 at 0.3795 0.6890 0.4004
Volume 135.9 Å³ per formula unit, formation energy -2.249 eV/atom

---

La4Pd10In21
Space group C2/m (No. 12), 70 atoms in the conventional cell
Cell: a = 22.997 Å, b = 4.512 Å, c = 17.045 Å, β = 124.56 °
La ×4 at 0.7293 0.5000 0.8249
La ×4 at 0.8786 0.0000 0.6670
In ×2 at 0.5000 0.0000 0.5000
In ×4 at 0.6157 0.5000 0.5523
In ×4 at 0.9581 0.5000 0.6314
In ×4 at 0.0648 0.0000 0.7976
In ×4 at 0.8718 0.5000 0.8038
In ×4 at 0.9917 0.0000 0.9081
In ×4 at 0.7493 0.0000 0.7055
In ×4 at 0.6151 0.0000 0.7044
In ×4 at 0.1009 0.5000 0.9981
In ×4 at 0.2000 0.0000 0.0037
In ×4 at 0.7013 0.0000 0.5015
Pd ×4 at 0.7503 0.5000 0.6156
Pd ×4 at 0.0243 0.0000 0.6104
Pd ×4 at 0.1538 0.5000 0.8892
Pd ×4 at 0.8652 0.0000 0.8947
Pd ×4 at 0.9959 0.5000 0.8138
Volume 728.2 Å³ per formula unit, formation energy -0.693 eV/atom

---

CuInSnSe4
Space group I-4 (No. 82), 14 atoms in the conventional cell
Cell: a = 5.695 Å, c = 11.154 Å
In ×2 at 0.0000 0.5000 0.7500
Cu ×2 at 0.5000 0.0000 0.7500
Sn ×2 at 0.0000 0.0000 0.0000
Se ×8 at 0.2820 0.2589 0.8829
Volume 180.8 Å³ per formula unit, formation energy -0.517 eV/atom

---

MgCu2Al4O8
Space group P1 (No. 1), 15 atoms in the conventional cell
Cell: a = 5.628 Å, b = 5.902 Å, c = 5.903 Å, α = 109.03 °, β = 106.55 °, γ = 106.38 °
Mg ×1 at 0.0006 0.2236 0.7719
Al ×1 at 0.9999 0.9520 0.0481
Al ×1 at 0.5011 0.2382 0.7623
Al ×1 at 0.5542 0.1709 0.2479
Al ×1 at 0.4453 0.7521 0.8290
Cu ×1 at 0.7590 0.6883 0.3833
Cu ×1 at 0.2389 0.6162 0.3101
O ×1 at 0.7121 0.3503 0.0968
O ×1 at 0.2880 0.9045 0.6501
O ×1 at 0.2400 0.2685 0.1424
O ×1 at 0.6977 0.2808 0.5878
O ×1 at 0.3036 0.4124 0.7186
O ×1 at 0.7593 0.8568 0.7310
O ×1 at 0.2606 0.8369 0.0753
O ×1 at 0.7398 0.9247 0.1631
Volume 161.8 Å³ per formula unit, formation energy -2.573 eV/atom

---

MgY2
Space group Cmcm (No. 63), 12 atoms in the conventional cell
Cell: a = 3.731 Å, b = 17.079 Å, c = 5.451 Å
Y ×4 at 0.5000 0.4113 0.2500
Y ×4 at 0.5000 0.7267 0.2500
Mg ×4 at 0.0000 0.5685 0.2500
Volume 86.8 Å³ per formula unit, formation energy -0.086 eV/atom

---

H4N2O3
Space group P1 (No. 1), 9 atoms in the conventional cell
Cell: a = 4.017 Å, b = 4.492 Å, c = 5.676 Å, α = 89.91 °, β = 89.77 °, γ = 87.85 °
H ×1 at 0.7135 0.6427 0.0012
H ×1 at 0.3373 0.6251 0.9987
H ×1 at 0.0164 0.1170 0.8579
H ×1 at 0.0450 0.1145 0.1418
N ×1 at 0.0201 0.9768 0.0001
N ×1 at 0.6628 0.5779 0.5002
O ×1 at 0.5386 0.4995 0.9998
O ×1 at 0.9302 0.4512 0.5003
O ×1 at 0.5755 0.8345 0.5001
Volume 102.3 Å³ per formula unit, formation energy -0.171 eV/atom

---

Tl5Re6Se8Cl7
Space group R3c (No. 161), 156 atoms in the conventional cell
Cell: a = 9.368 Å, c = 51.650 Å
Tl ×18 at 0.6666 0.6391 0.0830
Tl ×6 at 0.0000 0.0000 0.1522
Tl ×6 at 0.6667 0.3333 0.1806
Re ×18 at 0.4756 0.6340 0.1871
Re ×18 at 0.1910 0.6993 0.1456
Se ×18 at 0.2692 0.3283 0.1863
Se ×18 at 0.3973 0.0050 0.1464
Se ×6 at 0.3333 0.6667 0.2263
Se ×6 at 0.3333 0.6667 0.1065
Cl ×18 at 0.6569 0.5872 0.2154
Cl ×18 at 0.0096 0.7459 0.1174
Cl ×6 at 0.0000 0.0000 0.2494
Volume 654.2 Å³ per formula unit, formation energy -0.749 eV/atom

# Polymorphs of WN2Te2O8 (±8 kJ/mol)

a) P2_1, 229.4 Å³ per formula unit, relative energy 1.9 kJ/mol
   Te: 3 to 4 O at 1.88–2.18 Å
   W: 6 O at 1.71–2.26 Å
   N: 0 to 1 O at 1.15 Å
   O: 0 to 2 Te at 1.88–2.18 Å, 0 to 1 W at 1.71–2.26 Å, 0 to 1 N at 1.15 Å

b) P2_1, 225.3 Å³ per formula unit, relative energy 0.0 kJ/mol
   Te: 3 to 4 O at 1.88–2.15 Å
   W: 6 O at 1.70–2.26 Å
   N: 0 to 1 O at 1.15 Å
   O: 0 to 2 Te at 1.88–2.15 Å, 0 to 1 W at 1.70–2.26 Å, 0 to 1 N at 1.15 Å